Crystal structure (calculated, machine-learned potential, ±0.03 eV/atom)

### TlPbAs3S6
Space group Fdd2 (No. 43), 176 atoms in the conventional cell
Cell: a = 15.425 Å, b = 47.099 Å, c = 5.816 Å
Tl ×16 at 0.9550 0.7813 0.1901; neighbours 7 S at 3.14–3.39 Å
As ×16 at 0.9880 0.9660 0.3608; neighbours 3 S at 2.26–2.33 Å
As ×16 at 0.9478 0.8332 0.7681; neighbours 3 S at 2.23–2.33 Å
As ×16 at 0.8457 0.6739 0.0582; neighbours 3 S at 2.23–2.30 Å
Pb ×16 at 0.7237 0.8723 0.5012; neighbours 7 S at 2.76–3.46 Å
S ×16 at 0.9565 0.7033 0.1741; neighbours 2 As at 2.30–2.33 Å, 2 Tl at 3.21–3.38 Å
S ×16 at 0.8647 0.8315 0.4536; neighbours 1 As at 2.23 Å, 2 Pb at 2.91–2.99 Å, 1 Tl at 3.14 Å
S ×16 at 0.8582 0.9191 0.4463; neighbours 1 As at 2.23 Å, 2 Pb at 2.87–3.04 Å, 1 Tl at 3.32 Å
S ×16 at 0.6433 0.7455 0.6111; neighbours 2 As at 2.30–2.33 Å, 2 Tl at 3.14–3.39 Å
S ×16 at 0.7534 0.7905 0.9932; neighbours 2 As at 2.26–2.30 Å, 1 Tl at 3.34 Å
S ×16 at 0.7195 0.6218 0.9485; neighbours 1 As at 2.26 Å, 3 Pb at 2.76–3.46 Å
Volume 264.1 Å³ per formula unit, formation energy -0.285 eV/atom

---

Crystal structures (±0.05 eV per atom)

### Pd3As
Space group I-4 (No. 82), 32 atoms in the conventional cell
Cell: a = 9.939 Å, c = 4.792 Å
As ×8 at 0.5436 0.7826 0.0210; neighbours 9 Pd at 2.45–2.64 Å
Pd ×8 at 0.1116 0.0759 0.7617; neighbours 2 As at 2.45–2.48 Å, 12 Pd at 2.68–3.23 Å
Pd ×8 at 0.4687 0.1353 0.5213; neighbours 4 As at 2.53–2.64 Å, 10 Pd at 2.76–3.25 Å
Pd ×8 at 0.7796 0.8260 0.2435; neighbours 3 As at 2.45–2.61 Å, 10 Pd at 2.73–3.18 Å
Volume 59.2 Å³ per formula unit, formation energy -1.69 eV per formula unit

### Pd2As
Space group P-62m (No. 189), 9 atoms in the conventional cell
Cell: a = 6.860 Å, c = 3.305 Å
As ×2 at 0.3333 0.6667 0.5000; neighbours 9 Pd at 2.48–2.71 Å
As ×1 at 0.0000 0.0000 0.0000; neighbours 9 Pd at 2.54–2.61 Å
Pd ×3 at 0.7183 0.0000 0.5000; neighbours 4 As at 2.48–2.54 Å, 10 Pd at 2.84–3.35 Å
Pd ×3 at 0.3811 0.0000 0.0000; neighbours 5 As at 2.61–2.71 Å, 8 Pd at 2.84–3.31 Å
Volume 44.9 Å³ per formula unit, formation energy -1.27 eV per formula unit

### Pd5As2
Space group P6_3 (No. 173), 42 atoms in the conventional cell
Cell: a = 7.319 Å, c = 13.521 Å
As ×2 at 0.3333 0.6667 0.0630; neighbours 10 Pd at 2.43–3.18 Å
As ×2 at 0.3333 0.6667 0.5348; neighbours 7 Pd at 2.44–2.50 Å
As ×6 at 0.6740 0.0042 0.2834; neighbours 9 Pd at 2.49–2.65 Å
As ×2 at 0.0000 0.0000 0.5174; neighbours 10 Pd at 2.44–3.00 Å
Pd ×2 at 0.3333 0.6667 0.3519; neighbours 4 As at 2.47–2.65 Å, 9 Pd at 2.86 Å
Pd ×2 at 0.3333 0.6667 0.8276; neighbours 4 As at 2.51–3.18 Å, 9 Pd at 2.89–3.28 Å
Pd ×6 at 0.7284 0.0540 0.0942; neighbours 4 As at 2.44–2.89 Å, 8 Pd at 2.75–3.31 Å
Pd ×6 at 0.7602 0.0014 0.8823; neighbours 3 As at 2.53–2.54 Å, 10 Pd at 2.78–3.05 Å
Pd ×6 at 0.3489 0.9271 0.1909; neighbours 3 As at 2.49–2.63 Å, 10 Pd at 2.78–3.28 Å
Pd ×2 at 0.0000 0.0000 0.2154; neighbours 4 As at 2.57–2.68 Å, 9 Pd at 2.75–2.88 Å
Pd ×6 at 0.6094 0.0206 0.4732; neighbours 4 As at 2.43–3.00 Å, 9 Pd at 2.78–3.31 Å
Volume 104.5 Å³ per formula unit, formation energy -2.99 eV per formula unit

### PdAs2
Space group Pa-3 (No. 205), 12 atoms in the conventional cell
Cell: a = 5.963 Å
As ×8 at 0.3827 0.1173 0.8827; neighbours 1 As at 2.42 Å, 3 Pd at 2.49 Å
Pd ×4 at 0.0000 0.5000 0.5000; neighbours 6 As at 2.49 Å
Volume 53.0 Å³ per formula unit, formation energy -1.14 eV per formula unit